# Relaxed crystal structures (computed, ±1.2 kcal/mol per atom)

### Pb3O
Space group C2 (No. 5), 8 atoms in the conventional cell
Cell: a = 9.278 Å, b = 6.255 Å, c = 3.353 Å, β = 90.57 °
Pb ×2 at 0.0000 0.7873 0.5000
Pb ×4 at 0.8248 0.3307 0.0027
O ×2 at 0.5000 0.5541 0.0000
Volume 97.3 Å³ per formula unit, formation energy -30 kcal/mol

---

### Pr9Ni24Sn49
Space group C2/m (No. 12), 164 atoms in the conventional cell
Cell: a = 16.764 Å, b = 11.867 Å, c = 16.766 Å, β = 90.02 °
Pr ×8 at 0.5000 0.7486 0.7506
Pr ×4 at 0.2500 0.2500 0.0000
Pr ×4 at 0.2500 0.7500 0.5000
Pr ×2 at 0.0000 0.0000 0.0000
Ni ×8 at 0.4194 0.6788 0.5799
Ni ×8 at 0.4194 0.1799 0.0813
Ni ×8 at 0.3400 0.6616 0.8399
Ni ×8 at 0.3395 0.1606 0.3397
Ni ×4 at 0.2408 0.0000 0.9216
Ni ×4 at 0.7407 0.0000 0.4190
Ni ×4 at 0.4194 0.0000 0.7408
Ni ×4 at 0.9212 0.0000 0.2407
Sn ×8 at 0.3769 0.8731 0.6235
Sn ×8 at 0.8701 0.8704 0.1294
Sn ×8 at 0.4351 0.7578 0.9356
Sn ×8 at 0.4368 0.2484 0.4363
Sn ×4 at 0.6863 0.0000 0.5596
Sn ×4 at 0.1948 0.0000 0.0652
Sn ×4 at 0.5595 0.0000 0.6859
Sn ×4 at 0.0653 0.0000 0.1953
Sn ×8 at 0.6848 0.8723 0.8141
Sn ×8 at 0.1850 0.8732 0.3161
Sn ×8 at 0.1860 0.1304 0.6859
Sn ×8 at 0.6865 0.1301 0.1868
Sn ×4 at 0.1297 0.0000 0.5014
Sn ×4 at 0.6279 0.0000 0.0016
Sn ×4 at 0.0021 0.0000 0.6273
Sn ×4 at 0.5008 0.0000 0.1302
Sn ×2 at 0.5000 0.0000 0.5000
Volume 1667.7 Å³ per formula unit, formation energy -833 kcal/mol

---

### Sn3O4
Space group P-1 (No. 2), 28 atoms in the conventional cell
Cell: a = 7.144 Å, b = 7.586 Å, c = 9.884 Å, α = 93.13 °, β = 97.07 °, γ = 95.22 °
Sn ×2 at 0.5533 0.7413 0.6369
Sn ×2 at 0.0411 0.1831 0.7938
Sn ×2 at 0.4976 0.6927 0.2911
Sn ×2 at 0.0243 0.6771 0.8907
Sn ×2 at 0.1920 0.5188 0.4986
Sn ×2 at 0.3164 0.0137 0.0336
O ×2 at 0.3463 0.5657 0.6891
O ×2 at 0.1241 0.9365 0.8503
O ×2 at 0.2862 0.4666 0.3116
O ×2 at 0.3527 0.0590 0.2401
O ×2 at 0.7089 0.7251 0.4788
O ×2 at 0.8024 0.7592 0.9999
O ×2 at 0.6537 0.2445 0.5258
O ×2 at 0.8215 0.2143 0.9178
Volume 132.1 Å³ per formula unit, formation energy -230 kcal/mol

---

### CN2
Space group Cmc2_1 (No. 36), 12 atoms in the conventional cell
Cell: a = 2.464 Å, b = 6.379 Å, c = 4.527 Å
C ×4 at 0.5000 0.3840 0.7187
N ×4 at 0.5000 0.4282 0.0428
N ×4 at 0.5000 0.2427 0.1856
Volume 17.8 Å³ per formula unit, formation energy 71 kcal/mol

---

### Na8Y3TaSi4P2O24
Space group P1 (No. 1), 126 atoms in the conventional cell
Cell: a = 9.189 Å, b = 9.194 Å, c = 22.215 Å, α = 89.89 °, β = 89.61 °, γ = 60.08 °
Na: neighbours 5 to 8 O at 2.23–3.04 Å
Y: neighbours 6 to 7 O at 2.10–2.96 Å
Ta: neighbours 6 O at 1.92–2.15 Å
Si: neighbours 4 O at 1.58–1.69 Å
P: neighbours 4 O at 1.52–1.57 Å
O: neighbours 0 to 1 P at 1.52–1.57 Å, 0 to 2 Y at 2.10–2.96 Å, 0 to 3 Na at 2.23–3.04 Å, 0 to 1 Si at 1.58–1.69 Å, 0 to 1 Ta at 1.92–2.15 Å
Volume 542.2 Å³ per formula unit, formation energy -2905 kcal/mol

---

### CeHfO14
Space group P1 (No. 1), 32 atoms in the conventional cell
Cell: a = 6.589 Å, b = 9.184 Å, c = 10.092 Å, α = 116.08 °, β = 95.44 °, γ = 97.05 °
Ce ×1 at 0.9408 0.0768 0.0240
Ce ×1 at 0.4633 0.0050 0.2370
Hf ×1 at 0.6993 0.7216 0.4531
Hf ×1 at 0.1843 0.5715 0.3054
O ×1 at 0.5282 0.1931 0.4111
O ×1 at 0.9247 0.9150 0.7698
O ×1 at 0.1710 0.0071 0.1070
O ×1 at 0.6807 0.0046 0.0801
O ×1 at 0.3412 0.5106 0.7103
O ×1 at 0.0601 0.0903 0.4614
O ×1 at 0.9397 0.7078 0.3249
O ×1 at 0.7754 0.5122 0.5733
O ×1 at 0.3118 0.1338 0.8825
O ×1 at 0.5666 0.5849 0.9968
O ×1 at 0.4192 0.5919 0.4691
O ×1 at 0.6660 0.9420 0.6054
O ×1 at 0.3460 0.6572 0.7605
O ×1 at 0.7705 0.2819 0.8415
O ×1 at 0.6709 0.2883 0.7383
O ×1 at 0.0607 0.6239 0.9781
O ×1 at 0.0683 0.3705 0.1047
O ×1 at 0.9843 0.3525 0.2346
O ×1 at 0.4801 0.5018 0.3148
O ×1 at 0.3476 0.7714 0.2894
O ×1 at 0.4480 0.4819 0.0084
O ×1 at 0.5755 0.7930 0.2987
O ×1 at 0.3671 0.0081 0.8030
O ×1 at 0.9440 0.6550 0.8988
O ×1 at 0.7144 0.8556 0.6964
O ×1 at 0.9126 0.4337 0.5552
O ×1 at 0.0154 0.7053 0.4721
O ×1 at 0.1223 0.1519 0.5941
Volume 268.4 Å³ per formula unit, formation energy -403 kcal/mol